Relaxed crystal structures (calculated, machine-learned potential, ±0.05 eV per atom)

### YCr2O4
Space group I4_1/a (No. 88), 28 atoms in the conventional cell, origin choice 2
Cell: a = 5.666 Å, c = 9.795 Å
Y ×4 at 0.0000 0.2500 0.6250
Cr ×8 at 0.0000 0.5000 0.0000
O ×16 at 0.7012 0.1043 0.0714
Volume 78.6 Å³ per formula unit, formation energy -18.32 eV per formula unit

---

### Ni2La3O7
Space group Amm2 (No. 38), 48 atoms in the conventional cell
Cell: a = 5.369 Å, b = 20.298 Å, c = 5.459 Å
La ×4 at 0.5000 0.1794 0.7608
La ×4 at 0.0000 0.3208 0.7413
La ×2 at 0.5000 0.5000 0.2449
La ×2 at 0.0000 0.0000 0.2450
Ni ×4 at 0.5000 0.4033 0.7519
Ni ×4 at 0.0000 0.0964 0.7472
O ×8 at 0.7549 0.4117 0.4927
O ×8 at 0.2452 0.3938 0.0065
O ×4 at 0.5000 0.2971 0.7141
O ×4 at 0.0000 0.2051 0.7931
O ×2 at 0.0000 0.0000 0.6962
O ×2 at 0.5000 0.5000 0.8010
Volume 148.7 Å³ per formula unit, formation energy -33.61 eV per formula unit

---

### Sc3In
Space group Pm-3m (No. 221), 4 atoms in the conventional cell
Cell: a = 4.503 Å
Sc ×3 at 0.5000 0.5000 0.0000
In ×1 at 0.0000 0.0000 0.0000
Volume 91.3 Å³ per formula unit, formation energy -1.25 eV per formula unit

---

### LiSbSe2
Space group Fdd2 (No. 43), 32 atoms in the conventional cell
Cell: a = 7.976 Å, b = 11.343 Å, c = 8.111 Å
Li ×8 at 0.7500 0.7500 0.7452
Sb ×8 at 0.0000 0.5000 0.4783
Se ×16 at 0.7551 0.9980 0.7631
Volume 91.7 Å³ per formula unit, formation energy -2.87 eV per formula unit